Crystal structures of GdTe (computed, ±0.3 kcal/mol)

A) P-6m2, 58.7 Å³ per formula unit, energy above the lowest 0.0 kcal/mol
   Gd: 6 Te at 3.11 Å, 8 Gd at 4.06–4.09 Å
   Te: 6 Gd at 3.11 Å
B) Fm-3m, 57.9 Å³ per formula unit, energy above the lowest 0.4 kcal/mol
   Gd: 6 Te at 3.07 Å, 12 Gd at 4.34 Å
   Te: 6 Gd at 3.07 Å

Crystal structures of GdTiGe (±1.9 kJ/mol)

a) I4/mmm, 63.4 Å³ per formula unit, relative energy 5.7 kJ/mol; a = 4.049 Å, c = 15.482 Å
   Gd (0.500, 0.500, 0.176): 5 Ge at 2.99–3.16 Å, 4 Ti at 3.39 Å, 8 Gd at 3.67–4.05 Å
   Ti (0.000, 0.500, 0.000): 4 Ge at 2.75 Å, 4 Ti at 2.86 Å, 4 Gd at 3.39 Å
   Ge (0.000, 0.000, 0.120): 4 Ti at 2.75 Å, 5 Gd at 2.99–3.16 Å

b) P4/nmm, 63.4 Å³ per formula unit, relative energy 0.0 kJ/mol; a = 4.056 Å, c = 7.711 Å; origin choice 2
   Gd (0.750, 0.750, 0.349): 5 Ge at 3.00–3.20 Å, 4 Ti at 3.37 Å, 8 Gd at 3.70–4.06 Å
   Ti (0.250, 0.750, 0.000): 4 Ge at 2.73 Å, 4 Ti at 2.87 Å, 4 Gd at 3.37 Å
   Ge (0.250, 0.250, 0.236): 4 Ti at 2.73 Å, 5 Gd at 3.00–3.20 Å

Crystal structures of GdZnGe (±7 meV/atom)

a) P6_3/mmc, 60.7 Å³ per formula unit, energy above the lowest 0 meV/atom; a = 4.212 Å, c = 15.802 Å
   Gd (0.000, 0.000, 0.750): 6 Zn at 2.94 Å, 6 Ge at 3.23 Å, 8 Gd at 3.95–4.21 Å
   Gd (0.000, 0.000, 0.500): 6 Ge at 3.04 Å, 6 Zn at 3.34 Å, 8 Gd at 3.95–4.21 Å
   Zn (0.667, 0.333, 0.855): 3 Ge at 2.48 Å, 6 Gd at 2.94–3.34 Å
   Ge (0.667, 0.333, 0.115): 3 Zn at 2.48 Å, 6 Gd at 3.04–3.23 Å

b) P-6m2, 61.2 Å³ per formula unit, energy above the lowest 29 meV/atom; a = 4.162 Å, c = 4.078 Å
   Gd (0.333, 0.667, 0.000): 6 Zn at 3.15 Å, 6 Ge at 3.15 Å, 8 Gd at 4.08–4.16 Å
   Zn (0.667, 0.333, 0.500): 3 Ge at 2.40 Å, 6 Gd at 3.15 Å
   Ge (0.000, 0.000, 0.500): 3 Zn at 2.40 Å, 6 Gd at 3.15 Å